# Polymorphs of BaTbEuBiO6 (computed, ±7 meV/atom)

a) P2, 153.0 Å³ per formula unit, energy above the lowest 36 meV/atom
   Ba: 12 O at 2.63–3.61 Å
   Tb: 6 O at 2.21–2.26 Å
   Eu: 8 to 10 O at 2.50–3.27 Å
   Bi: 6 O at 2.07–2.11 Å
   O: 1 Bi at 2.07–2.11 Å, 1 Tb at 2.21–2.26 Å, 1 to 3 Ba at 2.63–3.61 Å, 0 to 2 Eu at 2.50–3.27 Å

b) F-43m, 155.2 Å³ per formula unit, energy above the lowest 80 meV/atom
   Ba: 12 O at 3.02 Å
   Tb: 6 O at 2.20 Å
   Eu: 12 O at 3.02 Å
   Bi: 6 O at 2.06 Å
   O: 1 Bi at 2.06 Å, 1 Tb at 2.20 Å, 2 Ba at 3.02 Å, 2 Eu at 3.02 Å

c) P-1, 154.9 Å³ per formula unit, energy above the lowest 0 meV/atom
   Ba: 9 O at 2.54–3.51 Å
   Tb: 6 O at 2.18–2.41 Å
   Eu: 8 O at 2.27–3.18 Å
   Bi: 6 O at 2.11–2.35 Å
   O: 1 Bi at 2.11–2.35 Å, 1 Tb at 2.18–2.41 Å, 1 to 2 Eu at 2.27–3.18 Å, 1 to 2 Ba at 2.54–3.51 Å

# Polymorphs of BaTbEuSbO6 (±1.5 kcal/mol)

a) F-43m, 146.2 Å³ per formula unit, energy above the lowest 4.4 kcal/mol; a = 8.363 Å
   Ba: 12 O at 2.96 Å
   Tb: 6 O at 2.21 Å
   Eu: 12 O at 2.96 Å
   Sb: 6 O at 1.97 Å
   O: 1 Sb at 1.97 Å, 1 Tb at 2.21 Å, 2 Eu at 2.96 Å, 2 Ba at 2.96 Å

b) P4_2/nnm, 145.0 Å³ per formula unit, energy above the lowest 0.7 kcal/mol; a = 8.364 Å, c = 8.294 Å
   Ba: 12 O at 2.78–3.15 Å
   Tb: 6 O at 2.23 Å
   Eu: 8 to 12 O at 2.58–3.13 Å
   Sb: 6 O at 1.98 Å
   O: 1 Sb at 1.98 Å, 1 Tb at 2.23 Å, 1 to 2 Eu at 2.58–3.13 Å, 2 Ba at 2.78–3.15 Å

c) P-1, 144.8 Å³ per formula unit, energy above the lowest 0.0 kcal/mol; a = 5.898 Å, b = 5.903 Å, c = 8.320 Å, α = 89.8 °, β = 89.7 °, γ = 89.6 °
   Ba: 12 O at 2.73–3.41 Å
   Tb: 6 O at 2.23–2.25 Å
   Eu: 11 O at 2.58–3.30 Å
   Sb: 6 O at 1.98 Å
   O: 1 Sb at 1.98 Å, 1 Tb at 2.23–2.25 Å, 2 Ba at 2.73–3.41 Å, 1 to 2 Eu at 2.58–3.30 Å

# Polymorphs of BaTbEuVO6

1) F-43m, 136.7 Å³ per formula unit, relative energy 14.6 kcal/mol
   Ba: 12 O at 2.90 Å
   Tb: 6 O at 2.21 Å
   Eu: 12 O at 2.90 Å
   V: 6 O at 1.88 Å
   O: 1 V at 1.88 Å, 1 Tb at 2.21 Å, 2 Eu at 2.90 Å, 2 Ba at 2.90 Å
2) P1, 135.8 Å³ per formula unit, relative energy 0.0 kcal/mol
   Ba: 12 O at 2.59–3.51 Å
   Tb: 6 O at 2.17–2.32 Å
   Eu: 8 O at 2.30–3.29 Å
   V: 6 O at 1.80–2.14 Å
   O: 1 V at 1.80–2.14 Å, 1 Tb at 2.17–2.32 Å, 0 to 3 Eu at 2.30–3.29 Å, 1 to 3 Ba at 2.59–3.51 Å